Crystal structures (calculated, ±3 kJ/mol per atom)

### Sr3Mn2O7
Space group I4/mmm (No. 139), 24 atoms in the conventional cell
Cell: a = 3.787 Å, c = 19.978 Å
Sr ×2; neighbours 12 O at 2.68 Å
Sr ×4; neighbours 9 O at 2.49–2.68 Å
Mn ×4; neighbours 6 O at 1.89–1.93 Å
O ×8; neighbours 2 Mn at 1.89 Å, 4 Sr at 2.58–2.69 Å
O ×4; neighbours 1 Mn at 1.90 Å, 5 Sr at 2.49–2.68 Å
O ×2; neighbours 2 Mn at 1.93 Å, 4 Sr at 2.68 Å
Volume 143.2 Å³ per formula unit, formation energy -3085 kJ/mol
Same arrangement of atoms: Eu3Ti2O7, Sr3Ir2O7, K3Zn2F7, K3Mg2Cl7

### PbLa2Si2Se8
Space group Cc (No. 9), 52 atoms in the conventional cell
Cell: a = 16.030 Å, b = 9.388 Å, c = 10.629 Å, β = 118.32 °
La ×4; neighbours 8 Se at 2.97–3.25 Å
La ×4; neighbours 8 Se at 2.95–3.32 Å
Si ×4; neighbours 4 Se at 2.25–2.29 Å
Si ×4; neighbours 4 Se at 2.26 Å
Pb ×4; neighbours 8 Se at 2.90–3.70 Å
Se ×4; neighbours 1 Si at 2.28 Å, 2 La at 3.15–3.19 Å, 1 Pb at 3.22 Å
Se ×4; neighbours 1 Si at 2.27 Å, 2 La at 3.11–3.17 Å, 1 Pb at 3.30 Å
Se ×4; neighbours 1 Si at 2.26 Å, 2 Pb at 2.90–3.27 Å, 1 La at 3.25 Å
Se ×4; neighbours 1 Si at 2.29 Å, 3 La at 3.05–3.22 Å
Se ×4; neighbours 1 Si at 2.25 Å, 2 La at 2.95–3.05 Å, 1 Pb at 3.70 Å
Se ×4; neighbours 1 Si at 2.26 Å, 2 La at 2.97–3.01 Å, 1 Pb at 3.58 Å
Se ×4; neighbours 1 Si at 2.26 Å, 1 Pb at 2.95 Å, 2 La at 3.21–3.32 Å
Se ×4; neighbours 1 Si at 2.27 Å, 2 La at 3.04–3.20 Å, 1 Pb at 3.21 Å
Volume 352.0 Å³ per formula unit, formation energy -1557 kJ/mol

### Li3V3O8
Space group Imm2 (No. 44), 28 atoms in the conventional cell
Cell: a = 5.732 Å, b = 5.814 Å, c = 8.189 Å
Li ×2; neighbours 4 O at 1.86–1.91 Å
Li ×4; neighbours 6 O at 2.04–2.08 Å
V ×2; neighbours 4 O at 1.68–1.80 Å
V ×4; neighbours 6 O at 1.65–2.31 Å, 1 V at 2.56 Å
O ×4; neighbours 2 V at 1.68–2.31 Å, 2 Li at 2.07 Å
O ×4; neighbours 3 V at 1.80–2.13 Å, 1 Li at 2.04 Å
O ×4; neighbours 1 V at 1.65 Å, 3 Li at 1.91–2.05 Å
O ×4; neighbours 2 Li at 1.86–2.08 Å, 2 V at 1.86 Å
Volume 136.5 Å³ per formula unit, formation energy -3332 kJ/mol